Crystal structures (calculated, from a machine-learned potential, ±5 kJ/mol per atom)

NaH8BO7
Space group P-1 (No. 2), 34 atoms in the conventional cell
Cell: a = 6.651 Å, b = 6.970 Å, c = 7.228 Å, α = 69.99 °, β = 78.88 °, γ = 64.87 °
Na ×1; neighbours 6 O at 2.31–2.46 Å
Na ×1; neighbours 6 O at 2.32–2.40 Å
B ×2; neighbours 4 O at 1.43–1.50 Å
H ×2; neighbours 1 O at 0.97 Å
H ×2; neighbours 1 O at 0.98 Å
H ×2; neighbours 1 O at 0.97 Å
H ×2; neighbours 1 O at 0.98 Å
H ×2; neighbours 1 O at 0.97 Å
H ×2; neighbours 1 O at 0.97 Å
H ×2; neighbours 1 O at 0.98 Å
H ×2; neighbours 1 O at 0.96 Å
O ×2; neighbours 2 H at 0.97 Å, 2 Na at 2.40–2.46 Å
O ×2; neighbours 2 H at 0.97 Å, 2 Na at 2.31 Å
O ×2; neighbours 2 H at 0.97 Å, 1 Na at 2.35 Å
O ×2; neighbours 1 H at 0.98 Å, 1 B at 1.43 Å, 1 Na at 2.41 Å
O ×2; neighbours 1 H at 0.96 Å, 1 B at 1.46 Å
O ×2; neighbours 1 O at 1.46 Å, 1 B at 1.50 Å
O ×2; neighbours 1 O at 1.46 Å, 1 B at 1.48 Å
Volume 142.3 Å³ per formula unit, formation energy -2252 kJ/mol

---

CrU8Se17
Space group C2/m (No. 12), 52 atoms in the conventional cell
Cell: a = 13.828 Å, b = 8.769 Å, c = 10.874 Å, β = 101.62 °
U ×8; neighbours 8 Se at 2.87–3.06 Å
U ×4; neighbours 8 Se at 2.87–2.94 Å
U ×4; neighbours 8 Se at 2.84–3.08 Å
Cr ×2; neighbours 6 Se at 2.43–2.53 Å
Se ×8; neighbours 4 U at 2.88–2.96 Å
Se ×8; neighbours 1 Cr at 2.53 Å, 3 U at 2.84–3.04 Å
Se ×4; neighbours 4 U at 2.87–2.97 Å
Se ×4; neighbours 1 Cr at 2.43 Å, 3 U at 2.87 Å
Se ×4; neighbours 4 U at 2.90–2.93 Å
Se ×4; neighbours 4 U at 2.99–3.08 Å
Se ×2; neighbours 6 U at 2.94–3.06 Å
Volume 645.7 Å³ per formula unit, formation energy -3829 kJ/mol

---

CsMg14Cd
Space group P-6m2 (No. 187), 16 atoms in the conventional cell
Cell: a = 6.541 Å, c = 10.812 Å
Cs ×1; neighbours 18 Mg at 3.27–4.59 Å
Mg ×3; neighbours 10 Mg at 3.19–3.48 Å, 2 Cs at 3.27 Å
Mg ×3; neighbours 10 Mg at 3.11–3.37 Å, 2 Cd at 3.27 Å
Mg ×6; neighbours 10 Mg at 3.11–3.48 Å, 1 Cd at 3.12 Å, 1 Cs at 3.52 Å
Mg ×2; neighbours 12 Mg at 3.25–3.34 Å, 3 Cs at 4.59 Å
Cd ×1; neighbours 12 Mg at 3.12–3.27 Å
Volume 400.6 Å³ per formula unit, formation energy 251 kJ/mol
Same arrangement of atoms: RbMg14Ni, CsMg14Mo